## Solid-state reactions, energies at 0 K (calculated, machine-learned potential)

3 MnO2 + 2 CdO -> Cd2Mn3O8   -97 ± 20 kJ/mol
CuO + 2 SrO -> Sr2CuO3   -37 ± 10 kJ/mol

## Average voltages against Zn, lowest structures at 0 K (±0.13 V)

| composition without Zn | step | Zn per unit of it | voltage against Zn metal (V) |
| --- | --- | --- | --- |
| MoO2 | MoO2 to ZnMo2O4 | 0 to 0.5 | 0.24 |
| Mo4O5 | Mo4O5 to ZnMo8O10 | 0 to 0.5 | 0.97 |
| NiO2 | ZnNi4O8 to ZnNi2O4 | 0.25 to 0.5 | 2.27 |
| NiO2 | ZnNi2O4 to ZnNiO2 | 0.5 to 1 | 1.43 |
| Ni9O10 | Ni9O10 to ZnNi9O10 | 0 to 1 | 1.85 |
| SbO2 | SbO2 to ZnSb2O4 | 0 to 0.5 | 0.78 |
| SnP2O7 | SnP2O7 to ZnSnP2O7 | 0 to 1 | 0.47 |

## Ternary oxides from Tl2O3 and oxides of the alkaline earth metals (±3 kcal/mol)

- Ca: reaction 2 CaO + Tl2O3 → Tl2Ca2O5, reaction energy per formula unit formed -6 kcal/mol
- Sr: reaction 2 SrO + Tl2O3 → Tl2Sr2O5, reaction energy per formula unit formed -15 kcal/mol
- Ba: reaction 2 BaO + Tl2O3 → Tl2Ba2O5, reaction energy per formula unit formed -23 kcal/mol

## Ternary oxides from Dy2O3 and oxides of group 4 (±4 kcal/mol)

| element | reaction | energy per formula unit of product (kcal/mol) | change in volume (%) |
| --- | --- | --- | --- |
| Ti | 2 TiO2 + Dy2O3 = Dy2Ti2O7 | -26 | -5.6 |
| Zr | 2 ZrO2 + Dy2O3 = Dy2Zr2O7 | 2 | -0.7 |
| Hf | 2 HfO2 + Dy2O3 = Dy2Hf2O7 | -2 | -0.6 |